Polymorphs of Sr2CoN2 (computed, ±7 meV/atom)

1) I4/mmm, 91.7 Å³ per formula unit, energy above the lowest 0 meV/atom; a = 3.797 Å, c = 12.724 Å
   Sr: 5 N at 2.64–2.69 Å
   Co: 2 N at 1.79 Å
   N: 1 Co at 1.79 Å, 5 Sr at 2.64–2.69 Å
2) P-1, 96.1 Å³ per formula unit, energy above the lowest 214 meV/atom; a = 8.202 Å, b = 11.313 Å, c = 16.771 Å, α = 89.6 °, β = 88.9 °, γ = 81.2 °
   Sr: 3 to 6 N at 2.37–3.43 Å
   Co: 2 to 4 N at 1.73–2.17 Å, 0 to 1 Co at 2.35–2.53 Å
   N: 1 to 2 Co at 1.73–2.17 Å, 3 to 6 Sr at 2.37–3.43 Å


Crystal structures (±5 kJ/mol per atom)

Sr8CoFe7O20
Space group P1 (No. 1), 144 atoms in the conventional cell
Cell: a = 10.934 Å, b = 11.263 Å, c = 17.436 Å, α = 108.70 °, β = 108.23 °, γ = 90.14 °
Sr: neighbours 9 O at 2.43–3.29 Å
Fe: neighbours 4 to 6 O at 1.82–2.23 Å
Co: neighbours 6 O at 1.87–2.31 Å
O: neighbours 0 to 2 Fe at 1.82–2.23 Å, 2 to 4 Sr at 2.43–3.29 Å, 0 to 2 Co at 1.87–2.31 Å
Volume 479.8 Å³ per formula unit, formation energy -8319 kJ/mol

Li2MnCr2O6
Space group C2/m (No. 12), 66 atoms in the conventional cell
Cell: a = 12.657 Å, b = 8.610 Å, c = 5.849 Å, β = 104.29 °
Li ×8 at 0.3336 0.1667 0.6711; neighbours 6 O at 2.10–2.19 Å
Li ×4 at 0.5000 0.6683 0.0000; neighbours 6 O at 2.10–2.18 Å
Mn ×4 at 0.5000 0.6652 0.5000; neighbours 6 O at 1.91–1.93 Å
Mn ×2 at 0.5000 0.0000 0.5000; neighbours 6 O at 1.87–1.93 Å
Cr ×8 at 0.3318 0.1636 0.1660; neighbours 6 O at 1.94–2.02 Å
Cr ×4 at 0.8338 0.0000 0.1664; neighbours 6 O at 1.93–2.00 Å
O ×4 at 0.9941 0.0000 0.2751; neighbours 2 Mn at 1.93 Å, 1 Cr at 1.97 Å, 2 Li at 2.18 Å
O ×8 at 0.3293 0.3285 0.9382; neighbours 3 Cr at 1.94–1.98 Å, 2 Li at 2.10 Å
O ×8 at 0.3448 0.3292 0.4019; neighbours 1 Mn at 1.91 Å, 2 Cr at 1.96–2.00 Å, 2 Li at 2.14–2.19 Å
O ×4 at 0.6764 0.0000 0.0729; neighbours 3 Cr at 1.93–1.97 Å, 2 Li at 2.10 Å
O ×4 at 0.6528 0.0000 0.5878; neighbours 1 Mn at 1.87 Å, 2 Cr at 1.99 Å, 2 Li at 2.12 Å
O ×8 at 0.4961 0.8306 0.2810; neighbours 2 Mn at 1.91–1.93 Å, 1 Cr at 2.02 Å, 2 Li at 2.10–2.17 Å
Volume 103.0 Å³ per formula unit, formation energy -2380 kJ/mol

La2Mo6TeO44
Space group P-1 (No. 2), 53 atoms in the conventional cell
Cell: a = 8.459 Å, b = 9.241 Å, c = 10.709 Å, α = 74.77 °, β = 67.47 °, γ = 74.83 °
La ×2 at 0.7316 0.2933 0.2535; neighbours 11 O at 2.32–3.39 Å
Te ×1 at 0.0000 0.5000 0.5000; neighbours 6 O at 1.90–2.01 Å
Mo ×2 at 0.7166 0.8129 0.3864; neighbours 6 O at 1.68–2.60 Å
Mo ×2 at 0.0245 0.5830 0.1727; neighbours 6 O at 1.71–2.44 Å
Mo ×2 at 0.2923 0.2744 0.2979; neighbours 6 O at 1.67–2.30 Å
O ×2 at 0.8273 0.5204 0.4070; neighbours 1 O at 1.44 Å, 1 Te at 2.01 Å, 2 Mo at 2.44–2.60 Å, 1 La at 3.39 Å
O ×2 at 0.9093 0.7115 0.4984; neighbours 1 Te at 1.90 Å, 2 Mo at 2.21–2.25 Å
O ×2 at 0.9260 0.7653 0.2347; neighbours 2 Mo at 1.84–1.93 Å
O ×2 at 0.5832 0.7445 0.5749; neighbours 2 Mo at 1.93–1.97 Å, 1 La at 2.64 Å
O ×2 at 0.7092 0.0049 0.3718; neighbours 1 Mo at 1.73 Å, 1 La at 2.66 Å
O ×2 at 0.5731 0.8034 0.3169; neighbours 1 Mo at 1.68 Å
O ×2 at 0.1613 0.5235 0.3136; neighbours 1 Te at 1.93 Å, 2 Mo at 2.12–2.30 Å
O ×2 at 0.0988 0.3473 0.2182; neighbours 1 O at 1.44 Å, 2 Mo at 2.01–2.08 Å, 1 La at 3.14 Å
O ×2 at 0.1811 0.6307 0.0183; neighbours 1 Mo at 1.71 Å, 1 La at 2.66 Å
O ×2 at 0.8620 0.5417 0.1373; neighbours 1 Mo at 1.71 Å, 1 La at 2.61 Å
O ×2 at 0.4750 0.3248 0.1646; neighbours 1 Mo at 1.73 Å, 1 La at 2.61 Å
O ×2 at 0.3036 0.0907 0.2984; neighbours 1 Mo at 1.67 Å
O ×2 at 0.7827 0.0620 0.0932; neighbours 1 O at 1.28 Å, 1 La at 2.93 Å
O ×2 at 0.6532 0.0392 0.0710; neighbours 2 O at 1.25–1.28 Å
O ×2 at 0.0341 0.2445 0.1772; neighbours 1 O at 1.44 Å, 1 La at 2.33 Å
O ×2 at 0.5085 0.5881 0.2207; neighbours 1 O at 1.21 Å, 1 La at 2.90 Å
O ×2 at 0.7436 0.3949 0.4258; neighbours 1 O at 1.44 Å, 1 La at 2.32 Å
O ×2 at 0.7668 0.1929 0.6804; neighbours 1 O at 1.20 Å
O ×2 at 0.9656 0.0343 0.4583; neighbours 1 O at 1.20 Å
O ×2 at 0.6735 0.9157 0.0347; neighbours 1 O at 1.25 Å
O ×2 at 0.7671 0.1343 0.7949; neighbours 1 O at 1.20 Å
O ×2 at 0.4869 0.3531 0.8951; neighbours 1 O at 1.21 Å
Volume 733.8 Å³ per formula unit, formation energy -5920 kJ/mol

Li3In
Space group Fm-3m (No. 225), 16 atoms in the conventional cell
Cell: a = 6.586 Å
Li ×8 at 0.2500 0.7500 0.7500; neighbours 4 In at 2.85 Å, 4 Li at 2.85 Å
Li ×4 at 0.5000 0.5000 0.5000; neighbours 8 Li at 2.85 Å, 6 In at 3.29 Å
In ×4 at 0.0000 0.5000 0.5000; neighbours 14 Li at 2.85–3.29 Å
Volume 71.4 Å³ per formula unit, formation energy -95 kJ/mol
Same arrangement of atoms: KCd3, PtGa3, Mg3Nd, Li3Pm